Crystal structure (calculated, ±0.7 kcal/mol per atom)

### Sr10Mn8B2O25
Space group C2 (No. 5), 180 atoms in the conventional cell
Cell: a = 17.572 Å, b = 7.633 Å, c = 18.779 Å, β = 115.30 °
Sr ×4 at 0.1381 0.2480 0.9527; neighbours 9 O at 2.55–2.77 Å
Sr ×4 at 0.6390 0.7485 0.1585; neighbours 9 O at 2.56–2.75 Å
Sr ×4 at 0.6327 0.7517 0.3530; neighbours 9 O at 2.56–2.80 Å
Sr ×4 at 0.6317 0.7506 0.7530; neighbours 9 O at 2.57–2.73 Å
Sr ×4 at 0.6317 0.7516 0.5521; neighbours 9 O at 2.56–2.80 Å
Sr ×4 at 0.3695 0.2737 0.0481; neighbours 11 O at 2.54–3.18 Å
Sr ×4 at 0.3733 0.2713 0.2488; neighbours 11 O at 2.56–3.16 Å
Sr ×4 at 0.3724 0.2679 0.4492; neighbours 11 O at 2.60–3.19 Å
Sr ×4 at 0.3680 0.2703 0.8460; neighbours 11 O at 2.59–3.15 Å
Sr ×4 at 0.8714 0.7698 0.6493; neighbours 11 O at 2.61–3.21 Å
Mn ×4 at 0.2482 0.5065 0.1000; neighbours 6 O at 1.89–2.24 Å
Mn ×4 at 0.2536 0.5090 0.3024; neighbours 5 O at 1.88–2.05 Å
Mn ×4 at 0.7520 0.0087 0.5006; neighbours 5 O at 1.89–2.05 Å
Mn ×4 at 0.2513 0.5092 0.8998; neighbours 5 O at 1.89–2.06 Å
Mn ×4 at 0.7488 0.0083 0.6986; neighbours 6 O at 1.89–2.70 Å
Mn ×2 at 0.5000 0.0196 0.0000; neighbours 3 O at 1.77–1.78 Å
Mn ×4 at 0.4997 0.5136 0.8014; neighbours 5 O at 1.88–2.18 Å
Mn ×4 at 0.4994 0.5086 0.5998; neighbours 5 O at 1.88–2.17 Å
Mn ×2 at 0.5000 0.5235 0.0000; neighbours 5 O at 1.89–2.08 Å
B ×4 at 0.4987 0.0434 0.8018; neighbours 3 O at 1.38–1.41 Å
B ×4 at 0.5015 0.0401 0.6007; neighbours 3 O at 1.38–1.41 Å
O ×2 at 0.5000 0.2511 0.0000; neighbours 2 Mn at 1.77–2.08 Å, 4 Sr at 2.81–2.83 Å
O ×4 at 0.4998 0.2281 0.1944; neighbours 1 B at 1.41 Å, 1 Mn at 2.18 Å, 4 Sr at 2.74–2.86 Å
O ×4 at 0.5024 0.2245 0.4003; neighbours 1 B at 1.41 Å, 1 Mn at 2.17 Å, 4 Sr at 2.76–2.82 Å
O ×4 at 0.3820 0.5173 0.1524; neighbours 2 Mn at 1.88–2.13 Å, 4 Sr at 2.55–2.66 Å
O ×4 at 0.3825 0.5164 0.3538; neighbours 2 Mn at 1.88–2.05 Å, 4 Sr at 2.60–2.67 Å
O ×4 at 0.3808 0.5166 0.5525; neighbours 2 Mn at 1.88–2.05 Å, 4 Sr at 2.60–2.67 Å
O ×4 at 0.3810 0.5227 0.9515; neighbours 2 Mn at 1.89–2.06 Å, 4 Sr at 2.60–2.70 Å
O ×4 at 0.8802 0.0152 0.7524; neighbours 2 Mn at 1.90–2.09 Å, 4 Sr at 2.56–2.65 Å
O ×4 at 0.2626 0.2554 0.1057; neighbours 2 Mn at 1.89–1.93 Å, 4 Sr at 2.54–2.77 Å
O ×4 at 0.2584 0.2578 0.3044; neighbours 2 Mn at 1.91 Å, 4 Sr at 2.60–2.73 Å
O ×4 at 0.7575 0.7577 0.5029; neighbours 2 Mn at 1.91 Å, 4 Sr at 2.62–2.74 Å
O ×4 at 0.2568 0.2585 0.9019; neighbours 2 Mn at 1.92 Å, 4 Sr at 2.59–2.72 Å
O ×4 at 0.7555 0.7580 0.7014; neighbours 2 Mn at 1.91 Å, 4 Sr at 2.59–2.73 Å
O ×4 at 0.5000 0.5777 0.0996; neighbours 2 Mn at 1.91 Å, 4 Sr at 2.55–3.15 Å
O ×4 at 0.5005 0.5483 0.2998; neighbours 2 Mn at 1.91 Å, 4 Sr at 2.61–2.94 Å
O ×2 at 0.5000 0.5495 0.5000; neighbours 2 Mn at 1.90 Å, 4 Sr at 2.60–2.95 Å
O ×4 at 0.6090 0.9637 0.0446; neighbours 2 Mn at 1.78–2.24 Å, 4 Sr at 2.57–3.06 Å
O ×4 at 0.5792 0.9633 0.2308; neighbours 1 B at 1.38 Å, 4 Sr at 2.62–3.10 Å
O ×4 at 0.5733 0.9494 0.4289; neighbours 1 B at 1.38 Å, 4 Sr at 2.58–3.21 Å
O ×4 at 0.0748 0.4568 0.8306; neighbours 1 B at 1.38 Å, 4 Sr at 2.62–3.18 Å
O ×4 at 0.5802 0.9637 0.6312; neighbours 1 B at 1.38 Å, 4 Sr at 2.61–3.11 Å, 1 Mn at 2.70 Å
O ×4 at 0.2411 0.5091 0.9960; neighbours 2 Mn at 1.89 Å, 4 Sr at 2.58–2.72 Å
O ×4 at 0.2424 0.5096 0.1982; neighbours 2 Mn at 1.88 Å, 4 Sr at 2.58–2.76 Å
O ×4 at 0.7357 0.0098 0.3946; neighbours 2 Mn at 1.89 Å, 4 Sr at 2.56–2.85 Å
O ×4 at 0.7354 0.0091 0.7934; neighbours 2 Mn at 1.89 Å, 4 Sr at 2.57–2.78 Å
O ×4 at 0.7352 0.0093 0.5935; neighbours 2 Mn at 1.89 Å, 4 Sr at 2.56–2.83 Å
Volume 569.3 Å³ per formula unit, formation energy -2823 kcal/mol